## Crystal structures (calculated, ±0.04 eV/atom)

### NaCr2O4
Space group Pmmn (No. 59), 28 atoms in the conventional cell, origin choice 2
Cell: a = 5.751 Å, b = 11.177 Å, c = 4.991 Å
Na ×2 at 0.2500 0.7500 0.5252; neighbours 6 O at 2.38–2.47 Å
Na ×2 at 0.2500 0.2500 0.8493; neighbours 6 O at 2.35–2.46 Å
Cr ×4 at 0.7500 0.5059 0.5032; neighbours 6 O at 1.94–1.98 Å
Cr ×4 at 0.0000 0.5000 0.0000; neighbours 6 O at 1.93 Å
O ×8 at 0.5030 0.0918 0.6701; neighbours 3 Cr at 1.94–1.98 Å, 2 Na at 2.46 Å
O ×4 at 0.7500 0.5912 0.8424; neighbours 3 Cr at 1.93 Å, 1 Na at 2.35 Å
O ×4 at 0.2500 0.5864 0.8308; neighbours 3 Cr at 1.93–1.96 Å, 1 Na at 2.38 Å
Volume 80.2 Å³ per formula unit, formation energy -2.145 eV/atom

### SbF5
Space group I4/m (No. 87), 12 atoms in the conventional cell
Cell: a = 6.387 Å, c = 4.013 Å
Sb ×2 at 0.5000 0.5000 0.0000; neighbours 6 F at 1.84–2.01 Å
F ×8 at 0.7747 0.5886 0.0000; neighbours 1 Sb at 1.84 Å
F ×2 at 0.5000 0.5000 0.5000; neighbours 2 Sb at 2.01 Å
Volume 81.8 Å³ per formula unit, formation energy -2.327 eV/atom

### ZnNiFe4O8
Space group F-43m (No. 216), 56 atoms in the conventional cell
Cell: a = 8.389 Å
Zn ×4 at 0.5000 0.5000 0.5000; neighbours 4 O at 1.97 Å
Fe ×16 at 0.8750 0.1250 0.1250; neighbours 6 O at 2.01 Å
Ni ×4 at 0.7500 0.2500 0.7500; neighbours 4 O at 1.96 Å
O ×16 at 0.6151 0.3849 0.8849; neighbours 1 Ni at 1.96 Å, 3 Fe at 2.02 Å
O ×16 at 0.6355 0.3645 0.3645; neighbours 1 Zn at 1.97 Å, 3 Fe at 2.01 Å
Volume 147.6 Å³ per formula unit, formation energy -1.646 eV/atom
Same arrangement of atoms: ZnNiCr4O8, CuCr4GaS8, AgCdCr4Se8, CuAlCr4S8

### NaUTe6O16
Space group P1 (No. 1), 96 atoms in the conventional cell
Cell: a = 11.172 Å, b = 11.231 Å, c = 11.240 Å, α = 89.64 °, β = 89.71 °, γ = 89.37 °
Na: neighbours 6 to 7 O at 2.40–2.91 Å
U: neighbours 8 O at 1.80–2.55 Å
Te: neighbours 4 to 5 O at 1.81–2.44 Å
O: neighbours 0 to 3 Te at 1.81–2.44 Å, 0 to 1 Na at 2.40–2.91 Å, 0 to 1 U at 1.80–2.55 Å
Volume 352.6 Å³ per formula unit, formation energy -1.540 eV/atom

## Crystal structures (±0.05 eV/atom)

### LaSO5
Space group P2_1/c (No. 14), 28 atoms in the conventional cell
Cell: a = 4.635 Å, b = 12.758 Å, c = 7.049 Å, β = 112.37 °
La ×4 at 0.8379 0.4269 0.7021; neighbours 9 O at 2.43–2.71 Å
S ×4 at 0.6077 0.1405 0.6270; neighbours 4 O at 1.45–1.50 Å
O ×4 at 0.7709 0.2384 0.7063; neighbours 1 S at 1.46 Å, 1 La at 2.43 Å
O ×4 at 0.7486 0.5738 0.4483; neighbours 3 La at 2.51 Å
O ×4 at 0.3205 0.3412 0.9518; neighbours 1 S at 1.45 Å, 1 La at 2.51 Å
O ×4 at 0.8146 0.4296 0.0638; neighbours 1 S at 1.50 Å, 2 La at 2.58–2.59 Å
O ×4 at 0.4545 0.5864 0.7059; neighbours 1 S at 1.49 Å, 2 La at 2.68–2.71 Å
Volume 96.4 Å³ per formula unit, formation energy -2.280 eV/atom

### PrZnAl
Space group C2/m (No. 12), 12 atoms in the conventional cell
Cell: a = 10.615 Å, b = 4.578 Å, c = 7.492 Å, β = 133.58 °
Pr ×4 at 0.9639 0.5000 0.2109; neighbours 6 Zn at 3.10–3.38 Å, 6 Al at 3.15–3.37 Å, 8 Pr at 3.73–4.96 Å
Al ×4 at 0.8368 0.0000 0.3898; neighbours 1 Al at 2.62 Å, 3 Zn at 2.64–2.95 Å, 6 Pr at 3.15–3.37 Å
Zn ×4 at 0.6646 0.5000 0.2184; neighbours 3 Al at 2.64–2.95 Å, 1 Zn at 2.67 Å, 6 Pr at 3.10–3.38 Å
Volume 65.9 Å³ per formula unit, formation energy -0.482 eV/atom

### AgPbO2
Space group C2/m (No. 12), 16 atoms in the conventional cell
Cell: a = 12.822 Å, b = 3.441 Å, c = 6.386 Å, β = 98.05 °
Ag ×4 at 0.2501 0.0000 0.1972; neighbours 2 O at 2.06 Å
Pb ×2 at 0.0000 0.5000 0.0000; neighbours 6 O at 2.12–2.24 Å
Pb ×2 at 0.0000 0.0000 0.5000; neighbours 6 O at 2.48–2.54 Å
O ×4 at 0.0872 0.0000 0.1673; neighbours 1 Ag at 2.07 Å, 3 Pb at 2.24–2.54 Å
O ×4 at 0.0878 0.5000 0.7430; neighbours 1 Ag at 2.06 Å, 3 Pb at 2.12–2.48 Å
Volume 69.7 Å³ per formula unit, formation energy -0.650 eV/atom

### FeF2
Space group P4_2/mnm (No. 136), 6 atoms in the conventional cell
Cell: a = 4.670 Å, c = 3.294 Å
Fe ×2 at 0.5000 0.5000 0.5000; neighbours 6 F at 1.99–2.11 Å
F ×4 at 0.3013 0.3013 0.0000; neighbours 3 Fe at 1.99–2.11 Å
Volume 35.9 Å³ per formula unit, formation energy -2.467 eV/atom

### LiMnPO4
Space group Ama2 (No. 40), 28 atoms in the conventional cell
Cell: a = 6.361 Å, b = 9.519 Å, c = 4.809 Å
Li ×4 at 0.7500 0.8250 0.4922; neighbours 4 O at 1.96–2.21 Å
Mn ×4 at 0.0000 0.5000 0.5081; neighbours 6 O at 2.14–2.30 Å
P ×4 at 0.2500 0.8128 0.4963; neighbours 4 O at 1.51–1.58 Å
O ×4 at 0.7500 0.8511 0.9492; neighbours 1 P at 1.58 Å, 2 Mn at 2.15 Å, 1 Li at 2.21 Å
O ×4 at 0.2500 0.8580 0.8064; neighbours 1 P at 1.55 Å, 1 Li at 1.96 Å, 2 Mn at 2.30 Å
O ×8 at 0.4489 0.8669 0.3606; neighbours 1 P at 1.51 Å, 1 Li at 2.06 Å, 1 Mn at 2.14 Å
Volume 72.8 Å³ per formula unit, formation energy -2.510 eV/atom

### BeF2
Space group P3_121 (No. 152), 9 atoms in the conventional cell
Cell: a = 4.671 Å, c = 5.125 Å
Be ×3 at 0.4640 0.0000 0.3333; neighbours 4 F at 1.54 Å
F ×6 at 0.4130 0.2774 0.2217; neighbours 2 Be at 1.54 Å
Volume 32.3 Å³ per formula unit, formation energy -3.576 eV/atom

### Sr3Fe2O7
Space group I4/mmm (No. 139), 24 atoms in the conventional cell
Cell: a = 3.829 Å, c = 19.945 Å
Sr ×4 at 0.0000 0.0000 0.6826; neighbours 9 O at 2.49–2.72 Å
Sr ×2 at 0.5000 0.5000 0.0000; neighbours 12 O at 2.70 Å
Fe ×4 at 0.0000 0.0000 0.9035; neighbours 6 O at 1.91 Å
O ×2 at 0.0000 0.0000 0.0000; neighbours 2 Fe at 1.92 Å, 4 Sr at 2.71 Å
O ×4 at 0.0000 0.0000 0.8073; neighbours 1 Fe at 1.92 Å, 5 Sr at 2.49–2.72 Å
O ×8 at 0.0000 0.5000 0.9047; neighbours 2 Fe at 1.91 Å, 4 Sr at 2.59–2.70 Å
Volume 146.2 Å³ per formula unit, formation energy -2.420 eV/atom

### Li4Co13O28
Space group P1 (No. 1), 45 atoms in the conventional cell
Cell: a = 7.365 Å, b = 7.914 Å, c = 8.425 Å, α = 102.08 °, β = 104.38 °, γ = 105.27 °
Li ×1 at 0.9195 0.2712 0.2117; neighbours 6 O at 2.04–2.21 Å
Li ×1 at 0.7797 0.8628 0.6452; neighbours 6 O at 2.00–2.19 Å
Li ×1 at 0.2875 0.3511 0.1414; neighbours 6 O at 2.03–2.18 Å
Li ×1 at 0.0738 0.7104 0.8009; neighbours 6 O at 2.01–2.20 Å
Co ×1 at 0.9301 0.7899 0.2092; neighbours 6 O at 1.80–1.91 Å
Co ×1 at 0.8553 0.5680 0.4244; neighbours 6 O at 1.85–1.89 Å
Co ×1 at 0.6410 0.9185 0.0587; neighbours 6 O at 1.80–1.92 Å
Co ×1 at 0.7814 0.3484 0.6367; neighbours 6 O at 1.85–1.91 Å
Co ×1 at 0.5720 0.7134 0.2815; neighbours 6 O at 1.83–1.89 Å
Co ×1 at 0.7194 0.1401 0.8594; neighbours 6 O at 1.79–1.90 Å
Co ×1 at 0.4994 0.5003 0.5004; neighbours 6 O at 1.85–1.89 Å
Co ×1 at 0.2852 0.8674 0.1454; neighbours 6 O at 1.79–1.93 Å
Co ×1 at 0.4309 0.2903 0.7194; neighbours 6 O at 1.84–1.90 Å
Co ×1 at 0.2210 0.6580 0.3676; neighbours 6 O at 1.84–1.90 Å
Co ×1 at 0.3536 0.0720 0.9312; neighbours 6 O at 1.79–1.92 Å
Co ×1 at 0.1426 0.4275 0.5711; neighbours 6 O at 1.84–1.90 Å
Co ×1 at 0.0716 0.2122 0.7918; neighbours 6 O at 1.81–1.91 Å
O ×1 at 0.8963 0.0040 0.1940; neighbours 2 Co at 1.80 Å, 1 Li at 2.05 Å
O ×1 at 0.9508 0.5626 0.2407; neighbours 3 Co at 1.85–1.91 Å, 1 Li at 2.21 Å
O ×1 at 0.8715 0.3412 0.4443; neighbours 3 Co at 1.87–1.89 Å, 1 Li at 2.06 Å
O ×1 at 0.6341 0.1521 0.0508; neighbours 3 Co at 1.86–1.92 Å, 1 Li at 2.04 Å
O ×1 at 0.8418 0.7947 0.4045; neighbours 3 Co at 1.86–1.91 Å, 1 Li at 2.18 Å
O ×1 at 0.6560 0.6956 0.0891; neighbours 3 Co at 1.86–1.88 Å
O ×1 at 0.9853 0.2435 0.9769; neighbours 2 Co at 1.82 Å, 2 Li at 2.13 Å
O ×1 at 0.7993 0.1240 0.6632; neighbours 3 Co at 1.87 Å, 1 Li at 2.00 Å
O ×1 at 0.7745 0.5838 0.6202; neighbours 3 Co at 1.88–1.91 Å, 2 Li at 2.16 Å
O ×1 at 0.5803 0.4845 0.3051; neighbours 3 Co at 1.88 Å, 1 Li at 2.09 Å
O ×1 at 0.5597 0.9346 0.2553; neighbours 3 Co at 1.83–1.89 Å
O ×1 at 0.7030 0.3672 0.8296; neighbours 3 Co at 1.85–1.90 Å
O ×1 at 0.5107 0.2751 0.5247; neighbours 3 Co at 1.85 Å
O ×1 at 0.3013 0.0931 0.1298; neighbours 2 Co at 1.79 Å, 1 Li at 2.05 Å
O ×1 at 0.6997 0.9103 0.8615; neighbours 2 Co at 1.79–1.81 Å, 1 Li at 2.04 Å
O ×1 at 0.4960 0.7318 0.4814; neighbours 3 Co at 1.88 Å, 1 Li at 2.04 Å
O ×1 at 0.2991 0.6348 0.1720; neighbours 3 Co at 1.86–1.93 Å, 1 Li at 2.18 Å
O ×1 at 0.4459 0.0674 0.7420; neighbours 3 Co at 1.84–1.88 Å
O ×1 at 0.4132 0.5139 0.6902; neighbours 3 Co at 1.85–1.87 Å
O ×1 at 0.2266 0.4204 0.3746; neighbours 3 Co at 1.88–1.90 Å, 2 Li at 2.12–2.18 Å
O ×1 at 0.2018 0.8767 0.3382; neighbours 3 Co at 1.84–1.88 Å
O ×1 at 0.0232 0.7629 0.0302; neighbours 2 Co at 1.80 Å, 1 Li at 2.04 Å
O ×1 at 0.3448 0.3030 0.9152; neighbours 3 Co at 1.88–1.90 Å, 1 Li at 2.03 Å
O ×1 at 0.1596 0.2069 0.6001; neighbours 3 Co at 1.84–1.88 Å
O ×1 at 0.3597 0.8410 0.9464; neighbours 3 Co at 1.87–1.92 Å, 1 Li at 2.01 Å
O ×1 at 0.1241 0.6563 0.5542; neighbours 3 Co at 1.87–1.88 Å, 1 Li at 2.18 Å
O ×1 at 0.0539 0.4398 0.7595; neighbours 3 Co at 1.85–1.91 Å, 1 Li at 2.06 Å
O ×1 at 0.0952 0.9915 0.7963; neighbours 2 Co at 1.81 Å, 2 Li at 2.19 Å
Volume 438.6 Å³ per formula unit, formation energy -1.124 eV/atom